## Polymorphs of RbLi2H6N3 (calculated, ±1.9 kcal/mol)

A) P1, 117.4 Å³ per formula unit, relative energy 0.0 kcal/mol
   Rb: 8 to 10 N at 2.97–3.82 Å
   Li: 4 N at 1.98–2.15 Å
   H: 1 N at 1.02 Å
   N: 2 H at 1.02 Å, 2 to 4 Li at 1.98–2.15 Å, 2 to 4 Rb at 2.97–3.82 Å
B) Cmcm, 121.1 Å³ per formula unit, relative energy 0.8 kcal/mol
   Rb: 8 N at 3.04–3.49 Å
   Li: 4 N at 2.03–2.10 Å
   H: 1 N at 1.02 Å
   N: 2 H at 1.02 Å, 2 to 4 Li at 2.03–2.10 Å, 2 to 3 Rb at 3.04–3.49 Å

## Polymorphs of RbLiCu2H3S2O10 (±12 kJ/mol)

1) P1, 219.3 Å³ per formula unit, energy above the lowest 0.0 kJ/mol; a = 5.524 Å, b = 6.180 Å, c = 7.586 Å, α = 95.7 °, β = 106.8 °, γ = 114.1 °
   Rb: 10 O at 2.84–3.67 Å
   Li: 4 O at 1.95–2.10 Å
   Cu: 2 to 4 O at 1.86–2.02 Å
   H: 1 O at 0.97–1.00 Å
   S: 4 O at 1.45–1.51 Å
   O: 0 to 1 S at 1.45–1.51 Å, 0 to 2 Rb at 2.84–3.67 Å, 0 to 2 Cu at 1.86–2.02 Å, 0 to 1 Li at 1.95–2.10 Å, 0 to 2 H at 0.97–1.00 Å

2) P1, 215.2 Å³ per formula unit, energy above the lowest 37.0 kJ/mol; a = 5.541 Å, b = 6.047 Å, c = 7.726 Å, α = 101.4 °, β = 101.1 °, γ = 116.4 °
   Rb: 12 O at 2.77–3.75 Å
   Li: 4 O at 1.94–2.15 Å
   Cu: 4 O at 1.87–2.10 Å
   H: 1 O at 0.97–1.05 Å
   S: 4 O at 1.44–1.50 Å
   O: 0 to 1 S at 1.44–1.50 Å, 0 to 2 Cu at 1.87–2.10 Å, 0 to 3 Rb at 2.77–3.75 Å, 0 to 1 Li at 1.94–2.15 Å, 0 to 2 H at 0.97–1.05 Å

3) P1, 224.7 Å³ per formula unit, energy above the lowest 10.7 kJ/mol; a = 5.589 Å, b = 6.019 Å, c = 7.629 Å, α = 75.5 °, β = 77.6 °, γ = 65.7 °
   Rb: 10 O at 2.77–3.50 Å
   Li: 4 O at 1.87–2.13 Å
   Cu: 2 to 5 O at 1.87–2.47 Å
   H: 1 O at 0.97 Å
   S: 4 O at 1.46–1.49 Å
   O: 0 to 1 S at 1.46–1.49 Å, 0 to 2 Cu at 1.87–2.47 Å, 0 to 2 Rb at 2.77–3.50 Å, 0 to 1 Li at 1.87–2.13 Å, 0 to 2 H at 0.97 Å

4) P1, 231.7 Å³ per formula unit, energy above the lowest 75.9 kJ/mol; a = 5.946 Å, b = 6.308 Å, c = 7.771 Å, α = 68.5 °, β = 67.6 °, γ = 62.1 °
   Rb: 11 O at 2.83–3.72 Å
   Li: 4 O at 1.87–2.05 Å
   Cu: 4 O at 1.91–2.42 Å, 1 Cu at 2.37 Å
   H: 1 O at 0.96 Å
   S: 4 O at 1.44–1.55 Å
   O: 0 to 1 S at 1.44–1.55 Å, 0 to 2 Cu at 1.91–2.42 Å, 0 to 3 Rb at 2.83–3.72 Å, 0 to 1 Li at 1.87–2.05 Å, 0 to 2 H at 0.96 Å

5) P1, 227.1 Å³ per formula unit, energy above the lowest 9.5 kJ/mol; a = 5.572 Å, b = 6.106 Å, c = 7.501 Å, α = 75.1 °, β = 76.4 °, γ = 68.9 °
   Rb: 10 O at 2.82–3.69 Å
   Li: 4 O at 1.86–2.15 Å
   Cu: 2 to 5 O at 1.86–2.25 Å
   H: 1 O at 0.97–0.98 Å
   S: 4 O at 1.46–1.49 Å
   O: 0 to 1 S at 1.46–1.49 Å, 0 to 2 Cu at 1.86–2.25 Å, 0 to 2 Rb at 2.82–3.69 Å, 0 to 1 Li at 1.86–2.15 Å, 0 to 2 H at 0.97–0.98 Å

6) P1, 227.8 Å³ per formula unit, energy above the lowest 33.2 kJ/mol; a = 5.046 Å, b = 5.498 Å, c = 8.480 Å, α = 91.8 °, β = 97.8 °, γ = 101.7 °
   Rb: 9 O at 2.81–3.48 Å
   Li: 4 O at 1.83–2.06 Å
   Cu: 3 to 5 O at 1.91–2.27 Å
   H: 1 O at 0.97–1.03 Å
   S: 4 O at 1.46–1.49 Å
   O: 0 to 1 S at 1.46–1.49 Å, 0 to 1 Li at 1.83–2.06 Å, 0 to 2 Rb at 2.81–3.48 Å, 0 to 2 Cu at 1.91–2.27 Å, 0 to 2 H at 0.97–1.03 Å

## Polymorphs of RbLiMg14 (±2 kcal/mol)

A) P-6m2, 396.3 Å³ per formula unit, energy above the lowest 3.8 kcal/mol; a = 6.567 Å, c = 10.609 Å
   Rb: 12 Mg at 3.28–3.43 Å
   Li: 12 Mg at 3.14–3.28 Å
   Mg: 10 to 12 Mg at 3.11–3.38 Å, 0 to 2 Li at 3.14–3.28 Å, 0 to 2 Rb at 3.28–3.43 Å
B) Amm2, 395.4 Å³ per formula unit, energy above the lowest 0.0 kcal/mol; a = 10.739 Å, b = 6.373 Å, c = 11.555 Å
   Rb: 2 Li at 3.19 Å, 14 Mg at 3.28–4.47 Å
   Li: 2 Rb at 3.19 Å, 4 Mg at 3.20 Å
   Mg: 8 to 12 Mg at 3.11–3.43 Å, 0 to 1 Li at 3.20 Å, 0 to 2 Rb at 3.28–4.47 Å